Crystal structures (computed, machine-learned potential, ±0.03 eV per atom)

### Tl4Sn5S12
Space group P-1 (No. 2), 42 atoms in the conventional cell
Cell: a = 7.416 Å, b = 9.854 Å, c = 16.319 Å, α = 94.66 °, β = 102.22 °, γ = 111.29 °
Tl ×2 at 0.4017 0.9336 0.7152; neighbours 6 S at 3.04–3.41 Å
Tl ×2 at 0.7727 0.4208 0.8557; neighbours 7 S at 2.98–3.50 Å
Tl ×2 at 0.2761 0.5115 0.6141; neighbours 6 S at 3.16–3.46 Å
Tl ×2 at 0.2760 0.3987 0.8578; neighbours 7 S at 3.03–3.42 Å
Sn ×2 at 0.8384 0.9692 0.5580; neighbours 4 S at 2.40–2.43 Å
Sn ×2 at 0.6052 0.3167 0.6139; neighbours 4 S at 2.31–2.43 Å
Sn ×2 at 0.8771 0.7677 0.7253; neighbours 5 S at 2.49–3.25 Å
Sn ×2 at 0.2604 0.8254 0.9442; neighbours 6 S at 2.52–2.62 Å
Sn ×2 at 0.7631 0.8289 0.9436; neighbours 6 S at 2.52–2.65 Å
S ×2 at 0.0485 0.8426 0.5276; neighbours 2 Sn at 2.42 Å, 1 Tl at 3.39 Å
S ×2 at 0.4860 0.8239 0.5283; neighbours 2 Sn at 2.40–2.43 Å, 2 Tl at 3.41–3.46 Å
S ×2 at 0.8761 0.0897 0.7000; neighbours 1 S at 2.09 Å, 2 Sn at 2.43–3.24 Å, 1 Tl at 3.36 Å
S ×2 at 0.3537 0.2350 0.6832; neighbours 1 Sn at 2.31 Å, 4 Tl at 3.19–3.50 Å
S ×2 at 0.7201 0.5643 0.5907; neighbours 2 Sn at 2.37–2.59 Å, 2 Tl at 3.25–3.37 Å
S ×2 at 0.9235 0.3073 0.6837; neighbours 1 S at 2.09 Å, 1 Sn at 2.43 Å, 3 Tl at 3.16–3.48 Å
S ×2 at 0.6041 0.6689 0.7972; neighbours 2 Sn at 2.49–2.54 Å, 3 Tl at 3.25–3.28 Å
S ×2 at 0.5817 0.0029 0.9069; neighbours 3 Sn at 2.57–2.62 Å, 1 Tl at 3.04 Å
S ×2 at 0.1218 0.6676 0.7983; neighbours 2 Sn at 2.50–2.52 Å, 3 Tl at 3.21–3.38 Å
S ×2 at 0.0382 0.3203 0.0023; neighbours 2 Sn at 2.52–2.54 Å, 3 Tl at 2.98–3.22 Å
S ×2 at 0.5380 0.3246 0.0074; neighbours 2 Sn at 2.52 Å, 3 Tl at 3.03–3.33 Å
S ×2 at 0.9188 0.0009 0.0956; neighbours 4 Sn at 2.57–3.25 Å
Volume 534.8 Å³ per formula unit, formation energy -8.75 eV per formula unit

### ZnSnS3
Space group R3c (No. 161), 30 atoms in the conventional cell
Cell: a = 6.341 Å, c = 17.031 Å
Zn ×6 at 0.6667 0.3333 0.1268; neighbours 6 S at 2.43–2.60 Å
Sn ×6 at 0.3333 0.6667 0.1709; neighbours 6 S at 2.48–2.64 Å
S ×18 at 0.6758 0.6382 0.2306; neighbours 2 Zn at 2.43–2.60 Å, 2 Sn at 2.48–2.64 Å
Volume 98.8 Å³ per formula unit, formation energy -2.88 eV per formula unit
Same arrangement of atoms: MnZrO3, ZnSnO3, LiMgH3, NiPbO3

### Zr5Sn3S
Space group P6_3/mcm (No. 193), 18 atoms in the conventional cell
Cell: a = 8.484 Å, c = 5.940 Å
Zr ×4 at 0.3333 0.6667 0.5000; neighbours 8 Zr at 2.97–3.55 Å, 6 Sn at 2.99 Å
Zr ×6 at 0.7475 0.0000 0.2500; neighbours 2 S at 2.61 Å, 5 Sn at 2.95–3.22 Å, 4 Zr at 3.55 Å
Sn ×6 at 0.3993 0.0000 0.2500; neighbours 9 Zr at 2.95–3.22 Å, 2 Sn at 3.43 Å
S ×2 at 0.0000 0.0000 0.5000; neighbours 6 Zr at 2.61 Å
Volume 185.1 Å³ per formula unit, formation energy -9.36 eV per formula unit


Lowest-energy products of mixtures of solids, 0 K

4 SnS + 4 In = 3 Sn + In4SnS4
Formation energies (eV): SnS -1.062; In 0.000; Sn 0.000; In4SnS4 -5.647.
ΔE = 3×(0.000) + 1×(-5.647) − 4×(-1.062) − 4×(0.000) ≈ -1.40 ± 0.4 eV

11 GeS + 11 Ni = 2 Ni5Ge3 + 5 GeS2 + NiS
Formation energies (eV): GeS -0.61; Ni 0.00; Ni5Ge3 -2.87; GeS2 -1.32; NiS -0.95.
ΔE = 2×(-2.87) + 5×(-1.32) + 1×(-0.95) − 11×(-0.61) − 11×(0.00) = -6.58 ± 1.1 eV

Ce2Se3 + Mn: no products of lower energy found

ThF4 + XeF2: no products of lower energy found

3 HgBr2 + 2 Cr = 3 Hg + 2 CrBr3
Formation energies (eV): HgBr2 -1.6864; Cr 0.0000; Hg 0.0000; CrBr3 -4.0218.
ΔE = 3×(0.0000) + 2×(-4.0218) − 3×(-1.6864) − 2×(0.0000) ≈ -2.98 ± 0.2 eV

LiBr + SmBr3: no products of lower energy found

HfI4 + Ta: no products of lower energy found

Pm2O3 + 2 Dy = 2 Pm + Dy2O3
Formation energies (eV): Pm2O3 -19.01; Dy 0.00; Pm 0.00; Dy2O3 -19.39.
ΔE = 2×(0.00) + 1×(-19.39) − 1×(-19.01) − 2×(0.00) = -0.38 ± 0.14 eV


SnSe + Ca → Sn + CaSe   -3.64 ± 0.12 eV
2 AuBr3 + 3 Sr → 2 Au + 3 SrBr2   -21.26 ± 0.2 eV
Sc2S3 + In: no products of lower energy found
YI3 + NbI5: no products of lower energy found
BCl3 + 3 Tl → B + 3 TlCl   -1.69 ± 0.14 eV
ReSe2 + MnSe: no products of lower energy found